Crystal structures (computed, ±0.05 eV per atom)

KFeO2
Space group Pbca (No. 61), 64 atoms in the conventional cell
Cell: a = 5.569 Å, b = 11.158 Å, c = 15.870 Å
K ×8 at 0.2044 0.2336 0.8171; neighbours 9 O at 2.75–3.52 Å
K ×8 at 0.7594 0.9855 0.5602; neighbours 7 O at 2.62–3.49 Å
Fe ×8 at 0.2338 0.4905 0.6896; neighbours 4 O at 1.87 Å
Fe ×8 at 0.2205 0.2356 0.5652; neighbours 4 O at 1.86 Å
O ×8 at 0.1424 0.5917 0.6016; neighbours 2 Fe at 1.87 Å, 3 K at 2.62–2.81 Å
O ×8 at 0.0563 0.5217 0.7868; neighbours 2 Fe at 1.87 Å, 4 K at 2.67–3.35 Å
O ×8 at 0.8306 0.6679 0.3411; neighbours 2 Fe at 1.86 Å, 4 K at 2.75–3.33 Å
O ×8 at 0.9335 0.3041 0.0114; neighbours 2 Fe at 1.86 Å, 5 K at 2.66–3.52 Å
Volume 61.6 Å³ per formula unit, formation energy -7.20 eV per formula unit

Li2ZrF6
Space group C2/c (No. 15), 36 atoms in the conventional cell
Cell: a = 9.972 Å, b = 7.740 Å, c = 5.083 Å, β = 113.66 °
Li ×8 at 0.2120 0.9184 0.9018; neighbours 6 F at 1.82–2.23 Å
Zr ×4 at 0.5000 0.1808 0.2500; neighbours 8 F at 2.01–2.31 Å
F ×8 at 0.8723 0.8751 0.9983; neighbours 2 Li at 1.89–1.97 Å, 1 Zr at 2.05 Å
F ×8 at 0.3733 0.2590 0.4497; neighbours 2 Li at 1.82–2.05 Å, 1 Zr at 2.01 Å
F ×8 at 0.3789 0.9518 0.3507; neighbours 2 Li at 2.05–2.23 Å, 2 Zr at 2.16–2.31 Å
Volume 89.8 Å³ per formula unit, formation energy -32.66 eV per formula unit

MgMn2H4P2O10
Space group P1 (No. 1), 19 atoms in the conventional cell
Cell: a = 5.118 Å, b = 5.492 Å, c = 7.635 Å, α = 104.21 °, β = 105.35 °, γ = 102.28 °
Mg ×1 at 0.7131 0.9304 0.9032; neighbours 6 O at 2.04–2.37 Å
Mn ×1 at 0.0368 0.4995 0.5122; neighbours 6 O at 2.05–2.40 Å
Mn ×1 at 0.0388 0.5340 0.0360; neighbours 5 O at 2.05–2.22 Å
P ×1 at 0.3182 0.1579 0.7950; neighbours 4 O at 1.52–1.55 Å
P ×1 at 0.7087 0.8753 0.2526; neighbours 4 O at 1.50–1.58 Å
H ×1 at 0.5799 0.4762 0.6745; neighbours 1 O at 1.03 Å
H ×1 at 0.7296 0.7005 0.6033; neighbours 1 O at 0.99 Å
H ×1 at 0.4297 0.4805 0.3112; neighbours 1 O at 1.00 Å
H ×1 at 0.1772 0.2123 0.2433; neighbours 1 O at 0.99 Å
O ×1 at 0.6131 0.2751 0.9552; neighbours 1 P at 1.55 Å, 1 Mg at 2.04 Å, 1 Mn at 2.17 Å
O ×1 at 0.3192 0.8747 0.7019; neighbours 1 P at 1.55 Å, 1 Mg at 2.09 Å, 1 Mn at 2.14 Å
O ×1 at 0.4368 0.7630 0.0756; neighbours 1 P at 1.54 Å, 1 Mn at 2.05 Å, 1 Mg at 2.37 Å
O ×1 at 0.7282 0.1437 0.3744; neighbours 1 P at 1.50 Å, 1 Mn at 2.05 Å
O ×1 at 0.3020 0.3141 0.6548; neighbours 1 P at 1.52 Å, 1 Mn at 2.10 Å
O ×1 at 0.0716 0.1626 0.8735; neighbours 1 P at 1.54 Å, 1 Mg at 2.10 Å, 1 Mn at 2.18 Å
O ×1 at 0.7397 0.6854 0.3703; neighbours 1 P at 1.54 Å, 1 Mn at 2.20 Å
O ×1 at 0.9429 0.8905 0.1531; neighbours 1 P at 1.58 Å, 1 Mg at 2.05 Å, 1 Mn at 2.16 Å
O ×1 at 0.2217 0.4056 0.2823; neighbours 2 H at 0.99 Å, 2 Mn at 2.21 Å
O ×1 at 0.7624 0.6258 0.7094; neighbours 2 H at 0.99–1.03 Å, 1 Mg at 2.05 Å, 1 Mn at 2.40 Å
Volume 191.6 Å³ per formula unit, formation energy -40.32 eV per formula unit

LiMnSbO4
Space group Imma (No. 74), 28 atoms in the conventional cell
Cell: a = 6.131 Å, b = 6.164 Å, c = 8.907 Å
Li ×4 at 0.5000 0.7500 0.5959; neighbours 4 O at 1.97–2.22 Å
Mn ×4 at 0.0000 0.5000 0.5000; neighbours 6 O at 2.15–2.23 Å
Sb ×4 at 0.7500 0.2500 0.7500; neighbours 6 O at 1.93–2.04 Å
O ×8 at 0.5000 0.0318 0.7506; neighbours 2 Sb at 2.04 Å, 1 Li at 2.22 Å, 1 Mn at 2.23 Å
O ×8 at 0.7392 0.2500 0.9669; neighbours 1 Sb at 1.93 Å, 1 Li at 1.97 Å, 2 Mn at 2.15 Å
Volume 84.2 Å³ per formula unit, formation energy -13.69 eV per formula unit

VH24C4N4Cl7
Space group P2/c (No. 13), 160 atoms in the conventional cell
Cell: a = 15.703 Å, b = 7.243 Å, c = 19.517 Å, β = 128.27 °
V ×2 at 0.0000 0.0000 0.5000; neighbours 6 Cl at 2.38 Å
V ×2 at 0.5000 0.0000 0.5000; neighbours 6 Cl at 2.37–2.41 Å
H ×4 at 0.0313 0.5149 0.6623; neighbours 1 N at 1.03 Å
H ×4 at 0.0525 0.3579 0.6112; neighbours 1 N at 1.02 Å
H ×4 at 0.0408 0.5798 0.5860; neighbours 1 N at 1.02 Å
H ×4 at 0.2367 0.1012 0.4092; neighbours 1 N at 1.03 Å
H ×4 at 0.1542 0.0795 0.4352; neighbours 1 N at 1.03 Å
H ×4 at 0.1057 0.1530 0.3370; neighbours 1 N at 1.03 Å
H ×4 at 0.4664 0.5542 0.6251; neighbours 1 N at 1.03 Å
H ×4 at 0.4660 0.4098 0.5583; neighbours 1 N at 1.03 Å
H ×4 at 0.4295 0.6275 0.5293; neighbours 1 N at 1.02 Å
H ×4 at 0.6054 0.8287 0.7667; neighbours 1 N at 1.03 Å
H ×4 at 0.7363 0.8840 0.8303; neighbours 1 N at 1.03 Å
H ×4 at 0.6603 0.9066 0.7221; neighbours 1 N at 1.03 Å
H ×4 at 0.2179 0.4076 0.7548; neighbours 1 C at 1.09 Å
H ×4 at 0.2021 0.6484 0.7339; neighbours 1 C at 1.08 Å
H ×4 at 0.2288 0.5006 0.6759; neighbours 1 C at 1.09 Å
H ×4 at 0.2002 0.7824 0.4100; neighbours 1 C at 1.08 Å
H ×4 at 0.0591 0.8306 0.3335; neighbours 1 C at 1.08 Å
H ×4 at 0.1452 0.8584 0.3032; neighbours 1 C at 1.08 Å
H ×4 at 0.2780 0.5846 0.5340; neighbours 1 C at 1.09 Å
H ×4 at 0.2671 0.4547 0.4511; neighbours 1 C at 1.09 Å
H ×4 at 0.3108 0.3459 0.5499; neighbours 1 C at 1.08 Å
H ×4 at 0.5587 0.1519 0.7219; neighbours 1 C at 1.08 Å
H ×4 at 0.6999 0.2020 0.7952; neighbours 1 C at 1.08 Å
H ×4 at 0.6333 0.1198 0.8369; neighbours 1 C at 1.08 Å
C ×4 at 0.1888 0.5128 0.7052; neighbours 3 H at 1.08 Å, 1 N at 1.48 Å
C ×4 at 0.1393 0.8683 0.3556; neighbours 3 H at 1.08 Å, 1 N at 1.48 Å
C ×4 at 0.3121 0.4726 0.5209; neighbours 3 H at 1.08 Å, 1 N at 1.48 Å
C ×4 at 0.6360 0.1138 0.7827; neighbours 3 H at 1.08 Å, 1 N at 1.48 Å
N ×4 at 0.0708 0.4887 0.6364; neighbours 3 H at 1.02 Å, 1 C at 1.48 Å
N ×4 at 0.1602 0.0625 0.3862; neighbours 3 H at 1.03 Å, 1 C at 1.48 Å
N ×4 at 0.4258 0.5183 0.5607; neighbours 3 H at 1.02 Å, 1 C at 1.48 Å
N ×4 at 0.6611 0.9212 0.7749; neighbours 3 H at 1.03 Å, 1 C at 1.48 Å
Cl ×4 at 0.1291 0.7738 0.5286; neighbours 1 V at 2.39 Å
Cl ×4 at 0.9116 0.9817 0.3475; neighbours 1 V at 2.38 Å
Cl ×4 at 0.1154 0.2397 0.5161; neighbours 1 V at 2.39 Å
Cl ×4 at 0.5894 0.0242 0.4370; neighbours 1 V at 2.38 Å
Cl ×4 at 0.6319 0.7739 0.6017; neighbours 1 V at 2.41 Å
Cl ×4 at 0.3877 0.7615 0.4006; neighbours 1 V at 2.37 Å
Cl ×2 at 0.5000 0.6023 0.7500
Cl ×2 at 0.0000 0.6145 0.7500
Volume 435.7 Å³ per formula unit, formation energy -22.96 eV per formula unit

K6H18Sb2S8O9
Space group Pc (No. 7), 86 atoms in the conventional cell
Cell: a = 12.686 Å, b = 7.616 Å, c = 13.691 Å, β = 90.75 °
K ×2 at 0.0763 0.6907 0.1031; neighbours 5 O at 2.70–3.14 Å, 4 S at 3.21–3.43 Å
K ×2 at 0.9258 0.1872 0.3979; neighbours 5 O at 2.71–3.22 Å, 4 S at 3.22–3.44 Å
K ×2 at 0.1809 0.1731 0.1952; neighbours 3 O at 2.71–2.94 Å, 5 S at 3.25–3.41 Å
K ×2 at 0.8180 0.6753 0.3079; neighbours 3 O at 2.72–2.97 Å, 5 S at 3.29–3.45 Å
K ×2 at 0.5037 0.3794 0.3143; neighbours 4 O at 2.76–2.91 Å, 4 S at 3.21–3.57 Å
K ×2 at 0.4981 0.8795 0.1745; neighbours 4 O at 2.72–3.03 Å, 4 S at 3.24–3.56 Å
Sb ×2 at 0.2423 0.7508 0.3562; neighbours 4 S at 2.32–2.34 Å
Sb ×2 at 0.7592 0.2448 0.1439; neighbours 4 S at 2.31–2.35 Å
H ×2 at 0.1950 0.8271 0.9011; neighbours 1 O at 0.97 Å
H ×2 at 0.8083 0.3297 0.6014; neighbours 1 O at 0.97 Å
H ×2 at 0.3061 0.9260 0.0302; neighbours 1 O at 0.97 Å
H ×2 at 0.6988 0.4261 0.4714; neighbours 1 O at 0.97 Å
H ×2 at 0.0568 0.0797 0.9861; neighbours 1 O at 0.97 Å
H ×2 at 0.9442 0.5777 0.5152; neighbours 1 O at 0.97 Å
H ×2 at 0.2951 0.7958 0.1183; neighbours 1 O at 0.97 Å
H ×2 at 0.7063 0.2935 0.3839; neighbours 1 O at 0.97 Å
H ×2 at 0.5996 0.7611 0.4143; neighbours 1 O at 0.97 Å
H ×2 at 0.3997 0.2518 0.0836; neighbours 1 O at 0.97 Å
H ×2 at 0.9907 0.1093 0.0784; neighbours 1 O at 0.97 Å
H ×2 at 0.0090 0.6076 0.4222; neighbours 1 O at 0.97 Å
H ×2 at 0.4865 0.8125 0.3881; neighbours 1 O at 0.97 Å
H ×2 at 0.5154 0.2969 0.1059; neighbours 1 O at 0.97 Å
H ×2 at 0.1738 0.6319 0.9181; neighbours 1 O at 0.97 Å
H ×2 at 0.8258 0.1344 0.5818; neighbours 1 O at 0.97 Å
H ×2 at 0.3975 0.4223 0.5094; neighbours 1 O at 0.97 Å
H ×2 at 0.5156 0.4269 0.5345; neighbours 1 O at 0.97 Å
S ×2 at 0.2504 0.6015 0.5046; neighbours 1 Sb at 2.33 Å, 2 K at 3.25–3.42 Å
S ×2 at 0.7442 0.0936 0.9979; neighbours 1 Sb at 2.31 Å, 2 K at 3.29–3.44 Å
S ×2 at 0.2968 0.5710 0.2297; neighbours 1 Sb at 2.32 Å, 4 K at 3.21–3.56 Å
S ×2 at 0.7018 0.0713 0.2720; neighbours 1 Sb at 2.32 Å, 4 K at 3.24–3.49 Å
S ×2 at 0.0689 0.8377 0.3228; neighbours 1 Sb at 2.34 Å, 4 K at 3.21–3.42 Å
S ×2 at 0.9312 0.3372 0.1779; neighbours 1 Sb at 2.33 Å, 4 K at 3.22–3.45 Å
S ×2 at 0.3448 0.0044 0.3670; neighbours 1 Sb at 2.33 Å, 3 K at 3.37–3.57 Å
S ×2 at 0.6588 0.5035 0.1345; neighbours 1 Sb at 2.35 Å, 3 K at 3.31–3.56 Å
O ×2 at 0.1385 0.7409 0.9004; neighbours 2 H at 0.97 Å, 3 K at 2.75–2.94 Å
O ×2 at 0.8633 0.2410 0.6006; neighbours 2 H at 0.97 Å, 3 K at 2.75–2.97 Å
O ×2 at 0.0377 0.0255 0.0478; neighbours 2 H at 0.97 Å, 3 K at 2.70–2.96 Å
O ×2 at 0.9612 0.5249 0.4526; neighbours 2 H at 0.97 Å, 3 K at 2.71–3.00 Å
O ×2 at 0.5394 0.7236 0.3750; neighbours 2 H at 0.97 Å, 2 K at 2.79–3.03 Å
O ×2 at 0.4589 0.2194 0.1255; neighbours 2 H at 0.97 Å, 2 K at 2.72–2.91 Å
O ×2 at 0.2831 0.9163 0.0975; neighbours 2 H at 0.97 Å, 3 K at 2.71–3.14 Å
O ×2 at 0.7122 0.4166 0.4019; neighbours 2 H at 0.97 Å, 3 K at 2.72–3.22 Å
O ×2 at 0.4605 0.3491 0.5107; neighbours 2 H at 0.97 Å, 2 K at 2.76–2.87 Å
Volume 661.3 Å³ per formula unit, formation energy -47.26 eV per formula unit

---

Crystal structure (±0.03 eV per atom)

### Al2O3
Space group P1 (No. 1), 100 atoms in the conventional cell
Cell: a = 9.842 Å, b = 10.204 Å, c = 10.597 Å, α = 90.02 °, β = 91.20 °, γ = 90.39 °
Al: neighbours 4 to 6 O at 1.68–2.33 Å
O: neighbours 2 to 4 Al at 1.68–2.33 Å
Volume 53.2 Å³ per formula unit, formation energy -16.39 eV per formula unit